Crystal structures (computed, machine-learned potential, ±0.03 eV per atom)

Cu3TiO4
Space group P2/m (No. 10), 8 atoms in the conventional cell
Cell: a = 5.459 Å, b = 2.951 Å, c = 6.013 Å, β = 109.82 °
Ti ×1 at 0.0000 0.5000 0.0000; neighbours 6 O at 1.93–2.00 Å
Cu ×1 at 0.0000 0.0000 0.5000; neighbours 2 O at 1.80 Å
Cu ×1 at 0.5000 0.5000 0.5000; neighbours 2 O at 1.88 Å
Cu ×1 at 0.5000 0.0000 0.0000; neighbours 6 O at 2.00–2.35 Å
O ×2 at 0.6140 0.5000 0.8323; neighbours 3 Cu at 1.88–2.00 Å, 1 Ti at 2.00 Å
O ×2 at 0.0467 0.0000 0.8105; neighbours 2 Cu at 1.80–2.35 Å, 2 Ti at 1.93 Å
Volume 91.1 Å³ per formula unit, formation energy -13.06 eV per formula unit

Na8TiO6
Space group Pna2_1 (No. 33), 60 atoms in the conventional cell
Cell: a = 13.510 Å, b = 6.412 Å, c = 9.567 Å
Na ×4 at 0.5056 0.0092 0.7575; neighbours 3 O at 2.19–2.28 Å
Na ×4 at 0.5422 0.7405 0.5375; neighbours 5 O at 2.27–2.97 Å
Na ×4 at 0.6154 0.5085 0.1687; neighbours 4 O at 2.23–2.50 Å
Na ×4 at 0.5681 0.4745 0.8287; neighbours 4 O at 2.30–2.76 Å
Na ×4 at 0.6140 0.8618 0.9924; neighbours 4 O at 2.35–2.42 Å
Na ×4 at 0.7137 0.0857 0.8203; neighbours 4 O at 2.28–2.36 Å
Na ×4 at 0.7233 0.0734 0.2208; neighbours 4 O at 2.31–2.63 Å
Na ×4 at 0.7796 0.3588 0.0351; neighbours 5 O at 2.23–2.84 Å
Ti ×4 at 0.6282 0.2798 0.5113; neighbours 4 O at 1.81–1.85 Å
O ×4 at 0.5186 0.2985 0.6238; neighbours 1 Ti at 1.84 Å, 5 Na at 2.23–2.97 Å
O ×4 at 0.6148 0.0461 0.4065; neighbours 1 Ti at 1.81 Å, 4 Na at 2.19–2.52 Å
O ×4 at 0.6243 0.2306 0.0092; neighbours 7 Na at 2.27–2.63 Å
O ×4 at 0.6348 0.7815 0.7484; neighbours 7 Na at 2.28–2.41 Å
O ×4 at 0.6296 0.5112 0.4022; neighbours 1 Ti at 1.81 Å, 5 Na at 2.24–2.84 Å
O ×4 at 0.7439 0.2479 0.6124; neighbours 1 Ti at 1.85 Å, 5 Na at 2.28–2.62 Å
Volume 207.2 Å³ per formula unit, formation energy -28.86 eV per formula unit